# Crystal structures (computed, ±0.05 eV/atom)

H6TeO6
Space group P-1 (No. 2), 13 atoms in the conventional cell
Cell: a = 4.975 Å, b = 5.071 Å, c = 5.285 Å, α = 94.55 °, β = 107.04 °, γ = 96.16 °
Te ×1 at 0.0000 0.0000 0.0000; neighbours 6 O at 1.89–1.93 Å
H ×2 at 0.2334 0.1580 0.4665; neighbours 1 O at 0.98 Å
H ×2 at 0.1694 0.3984 0.8313; neighbours 1 O at 0.99 Å
H ×2 at 0.5762 0.2263 0.9265; neighbours 1 O at 0.98 Å
O ×2 at 0.2879 0.1729 0.3041; neighbours 1 H at 0.98 Å, 1 Te at 1.89 Å
O ×2 at 0.1826 0.2077 0.7901; neighbours 1 H at 0.99 Å, 1 Te at 1.93 Å
O ×2 at 0.7737 0.2735 0.0378; neighbours 1 H at 0.98 Å, 1 Te at 1.91 Å
Volume 125.9 Å³ per formula unit, formation energy -1.074 eV/atom

H6TeO6
Space group P2_1/c (No. 14), 52 atoms in the conventional cell
Cell: a = 6.457 Å, b = 9.263 Å, c = 8.293 Å, β = 99.59 °
Te ×2 at 0.0000 0.5000 0.0000; neighbours 6 O at 1.90 Å
Te ×2 at 0.5000 0.5000 0.5000; neighbours 6 O at 1.91 Å
H ×4 at 0.2035 0.8327 0.6943; neighbours 1 O at 0.99 Å
H ×4 at 0.8168 0.4625 0.2362; neighbours 1 O at 0.99 Å
H ×4 at 0.7446 0.6983 0.9877; neighbours 1 O at 0.99 Å
H ×4 at 0.8487 0.5929 0.6247; neighbours 1 O at 0.99 Å
H ×4 at 0.5402 0.5699 0.7914; neighbours 1 O at 0.99 Å
H ×4 at 0.2696 0.7867 0.9683; neighbours 1 O at 0.99 Å
O ×4 at 0.1383 0.6748 0.0784; neighbours 1 H at 0.99 Å, 1 Te at 1.91 Å
O ×4 at 0.9616 0.0509 0.7156; neighbours 1 H at 0.99 Å, 1 Te at 1.90 Å
O ×4 at 0.7348 0.5952 0.9560; neighbours 1 H at 0.99 Å, 1 Te at 1.91 Å
O ×4 at 0.7376 0.8744 0.0360; neighbours 1 H at 0.99 Å, 1 Te at 1.91 Å
O ×4 at 0.4204 0.5503 0.7039; neighbours 1 H at 0.99 Å, 1 Te at 1.91 Å
O ×4 at 0.3378 0.6548 0.3925; neighbours 1 H at 0.99 Å, 1 Te at 1.91 Å
Volume 122.3 Å³ per formula unit, formation energy -1.093 eV/atom

* * *

# Crystal structures (±5 kJ/mol per atom)

### H2TeO4
Space group Pc (No. 7), 14 atoms in the conventional cell
Cell: a = 5.763 Å, b = 4.828 Å, c = 5.198 Å, β = 112.77 °
Te ×2 at 0.0015 0.2506 0.4763
H ×2 at 0.6164 0.0536 0.4875
H ×2 at 0.3896 0.5148 0.2538
O ×2 at 0.6668 0.1129 0.3364
O ×2 at 0.3335 0.6122 0.0750
O ×2 at 0.1122 0.9404 0.3231
O ×2 at 0.8919 0.4362 0.1256
Volume 66.7 Å³ per formula unit, formation energy -709 kJ/mol

### Ti3H2O7
Space group C2/m (No. 12), 48 atoms in the conventional cell
Cell: a = 15.909 Å, b = 3.737 Å, c = 9.363 Å, β = 98.54 °
Ti ×4 at 0.7693 0.0000 0.2847
Ti ×4 at 0.8252 0.0000 0.9846
Ti ×4 at 0.8772 0.0000 0.6544
H ×4 at 0.5188 0.5000 0.1016
H ×4 at 0.9565 0.0000 0.3073
O ×4 at 0.8292 0.0000 0.4543
O ×4 at 0.8664 0.0000 0.1682
O ×4 at 0.9203 0.0000 0.8823
O ×4 at 0.9855 0.0000 0.6420
O ×4 at 0.6529 0.0000 0.3318
O ×4 at 0.7072 0.0000 0.0458
O ×4 at 0.7623 0.0000 0.7551
Volume 137.6 Å³ per formula unit, formation energy -3070 kJ/mol

### Ti3H2O7
Space group Cm (No. 8), 48 atoms in the conventional cell
Cell: a = 16.382 Å, b = 3.758 Å, c = 9.198 Å, β = 101.73 °
Ti ×2 at 0.2244 0.0000 0.2174
Ti ×2 at 0.2674 0.5000 0.7904
Ti ×2 at 0.1730 0.0000 0.5337
Ti ×2 at 0.3238 0.5000 0.4684
Ti ×2 at 0.1176 0.0000 0.8241
Ti ×2 at 0.3937 0.5000 0.1814
H ×2 at 0.0741 0.0000 0.2583
H ×2 at 0.4203 0.5000 0.7405
H ×2 at 0.0045 0.0000 0.9644
H ×2 at 0.3291 0.0000 0.0505
O ×2 at 0.1735 0.0000 0.0361
O ×2 at 0.3282 0.5000 0.9677
O ×2 at 0.1323 0.0000 0.3195
O ×2 at 0.3623 0.5000 0.6825
O ×2 at 0.0848 0.0000 0.6105
O ×2 at 0.4136 0.5000 0.3915
O ×2 at 0.0136 0.0000 0.8615
O ×2 at 0.4894 0.5000 0.1446
O ×2 at 0.3481 0.0000 0.1582
O ×2 at 0.1511 0.5000 0.8250
O ×2 at 0.2907 0.0000 0.4488
O ×2 at 0.2077 0.5000 0.5510
O ×2 at 0.2402 0.0000 0.7519
O ×2 at 0.2561 0.5000 0.2542
Volume 138.6 Å³ per formula unit, formation energy -3074 kJ/mol

### Ti3H2O7
Space group C2/m (No. 12), 48 atoms in the conventional cell
Cell: a = 36.947 Å, b = 3.827 Å, c = 9.008 Å, β = 98.99 °
Ti ×4 at 0.2552 0.0000 0.7655
Ti ×4 at 0.1910 0.0000 0.3418
Ti ×4 at 0.1780 0.0000 0.9970
H ×4 at 0.2849 0.0000 0.0422
H ×4 at 0.2493 0.0000 0.5145
O ×4 at 0.2213 0.0000 0.8740
O ×4 at 0.2277 0.0000 0.5648
O ×4 at 0.1576 0.0000 0.1864
O ×4 at 0.1442 0.0000 0.8610
O ×4 at 0.2998 0.0000 0.9624
O ×4 at 0.3012 0.0000 0.6407
O ×4 at 0.2314 0.0000 0.2345
Volume 314.5 Å³ per formula unit, formation energy -2828 kJ/mol

### Ti3H2O7
Space group Cm (No. 8), 48 atoms in the conventional cell
Cell: a = 16.038 Å, b = 3.741 Å, c = 9.172 Å, β = 101.27 °
Ti ×2 at 0.2282 0.0000 0.2113
Ti ×2 at 0.2719 0.5000 0.7848
Ti ×2 at 0.1691 0.0000 0.5138
Ti ×2 at 0.3225 0.5000 0.4858
Ti ×2 at 0.1262 0.0000 0.8180
Ti ×2 at 0.3786 0.5000 0.1692
H ×2 at 0.4786 0.5000 0.4610
H ×2 at 0.0009 0.0000 0.9699
H ×2 at 0.4561 0.5000 0.7932
H ×2 at 0.0420 0.0000 0.2096
O ×2 at 0.1697 0.0000 0.0306
O ×2 at 0.3306 0.5000 0.9641
O ×2 at 0.1339 0.0000 0.3165
O ×2 at 0.3654 0.5000 0.6804
O ×2 at 0.0796 0.0000 0.6085
O ×2 at 0.4215 0.5000 0.3994
O ×2 at 0.0108 0.0000 0.8656
O ×2 at 0.4864 0.5000 0.1396
O ×2 at 0.3487 0.0000 0.1777
O ×2 at 0.1523 0.5000 0.8207
O ×2 at 0.2919 0.0000 0.4573
O ×2 at 0.2060 0.5000 0.5450
O ×2 at 0.2394 0.0000 0.7487
O ×2 at 0.2627 0.5000 0.2540
Volume 134.9 Å³ per formula unit, formation energy -3111 kJ/mol

### Ti11H7O24
Space group Pm (No. 6), 42 atoms in the conventional cell
Cell: a = 9.335 Å, b = 2.974 Å, c = 14.916 Å, β = 91.16 °
Ti ×1 at 0.8464 0.0000 0.6416
Ti ×1 at 0.8669 0.0000 0.9681
Ti ×1 at 0.6746 0.5000 0.1434
Ti ×1 at 0.6322 0.5000 0.4724
Ti ×1 at 0.6363 0.5000 0.8067
Ti ×1 at 0.3696 0.0000 0.2063
Ti ×1 at 0.3370 0.0000 0.5212
Ti ×1 at 0.3622 0.0000 0.8624
Ti ×1 at 0.1356 0.5000 0.6971
Ti ×1 at 0.1548 0.5000 0.0297
Ti ×1 at 0.1214 0.5000 0.3465
H ×1 at 0.9764 0.0000 0.1367
H ×1 at 0.9036 0.0000 0.3858
H ×1 at 0.5770 0.5000 0.2984
H ×1 at 0.4652 0.5000 0.6473
H ×1 at 0.4904 0.0000 0.0377
H ×1 at 0.1019 0.5000 0.1961
H ×1 at 0.0084 0.5000 0.5296
O ×1 at 0.9835 0.5000 0.9358
O ×1 at 0.0254 0.5000 0.2401
O ×1 at 0.9780 0.5000 0.5913
O ×1 at 0.7646 0.5000 0.0313
O ×1 at 0.7520 0.5000 0.7086
O ×1 at 0.7199 0.5000 0.3766
O ×1 at 0.7602 0.0000 0.1889
O ×1 at 0.7291 0.0000 0.5403
O ×1 at 0.7397 0.0000 0.8712
O ×1 at 0.4925 0.0000 0.4449
O ×1 at 0.5252 0.0000 0.0992
O ×1 at 0.5210 0.0000 0.7655
O ×1 at 0.5171 0.5000 0.2427
O ×1 at 0.4784 0.5000 0.9030
O ×1 at 0.4569 0.5000 0.5828
O ×1 at 0.2666 0.5000 0.1372
O ×1 at 0.2384 0.5000 0.4713
O ×1 at 0.2608 0.5000 0.7968
O ×1 at 0.2516 0.0000 0.3078
O ×1 at 0.2533 0.0000 0.9636
O ×1 at 0.2309 0.0000 0.6339
O ×1 at 0.0175 0.0000 0.7319
O ×1 at 0.0175 0.0000 0.0770
O ×1 at 0.0057 0.0000 0.4018
Volume 414.0 Å³ per formula unit, formation energy -10729 kJ/mol